Crystal structures (computed, machine-learned potential, ±0.05 eV per atom)

### Hg2Mo2O7
Space group P2/c (No. 13), 22 atoms in the conventional cell
Cell: a = 6.030 Å, b = 3.965 Å, c = 14.142 Å, β = 104.67 °
Hg ×4 at 0.3553 0.3385 0.9359; neighbours 2 O at 2.09–2.70 Å, 1 Hg at 2.52 Å
Mo ×4 at 0.1889 0.9689 0.6846; neighbours 6 O at 1.71–2.24 Å
O ×2 at 0.5000 0.0515 0.7500; neighbours 2 Mo at 1.90 Å
O ×4 at 0.1896 0.5326 0.6956; neighbours 2 Mo at 1.74–2.24 Å
O ×4 at 0.2019 0.0335 0.5664; neighbours 1 Mo at 1.71 Å, 1 Hg at 2.70 Å
O ×4 at 0.1365 0.9638 0.3318; neighbours 2 Mo at 1.93–2.20 Å, 1 Hg at 2.09 Å
Volume 163.5 Å³ per formula unit, formation energy −17.10 eV per formula unit

### CaPtGe2
Space group Immm (No. 71), 32 atoms in the conventional cell
Cell: a = 4.390 Å, b = 8.787 Å, c = 16.022 Å
Ca ×4 at 0.5000 0.2545 0.5000; neighbours 4 Pt at 3.24 Å, 10 Ge at 3.31–3.37 Å, 5 Ca at 3.90–4.39 Å
Ca ×4 at 0.0000 0.0000 0.7973; neighbours 9 Ge at 3.00–3.52 Å, 6 Pt at 3.22–3.24 Å, 4 Ca at 3.90–4.39 Å
Ge ×4 at 0.5000 0.5000 0.9223; neighbours 2 Pt at 2.47 Å, 1 Ge at 2.49 Å, 5 Ca at 3.37–3.52 Å
Ge ×4 at 0.5000 0.0000 0.9248; neighbours 1 Ge at 2.41 Å, 2 Pt at 2.49 Å, 6 Ca at 3.00–3.31 Å
Ge ×8 at 0.5000 0.8509 0.6980; neighbours 3 Pt at 2.50–2.61 Å, 1 Ge at 2.62 Å, 4 Ca at 3.01–3.31 Å
Pt ×8 at 0.5000 0.7503 0.8515; neighbours 5 Ge at 2.47–2.61 Å, 5 Ca at 3.22–3.24 Å
Volume 77.3 Å³ per formula unit, formation energy −2.88 eV per formula unit

### OsP4
Space group P-1 (No. 2), 15 atoms in the conventional cell
Cell: a = 4.711 Å, b = 7.143 Å, c = 7.529 Å, α = 111.23 °, β = 90.36 °, γ = 100.36 °
P ×2 at 0.8222 0.8380 0.2146; neighbours 2 P at 2.20–2.22 Å, 2 Os at 2.38 Å
P ×2 at 0.7274 0.5731 0.5487; neighbours 2 P at 2.15–2.20 Å, 2 Os at 2.33–2.38 Å
P ×2 at 0.7949 0.2967 0.1244; neighbours 2 P at 2.17–2.24 Å, 2 Os at 2.37–2.41 Å
P ×2 at 0.4015 0.6330 0.1002; neighbours 3 P at 2.17–2.31 Å, 1 Os at 2.37 Å
P ×2 at 0.3408 0.9142 0.5615; neighbours 3 P at 2.19–2.30 Å, 1 Os at 2.33 Å
P ×2 at 0.6072 0.8309 0.7687; neighbours 3 P at 2.15–2.30 Å, 1 Os at 2.36 Å
Os ×1 at 0.0000 0.0000 0.0000; neighbours 6 P at 2.36–2.38 Å
Os ×2 at 0.0592 0.6281 0.3278; neighbours 6 P at 2.33–2.41 Å
Volume 77.2 Å³ per formula unit, formation energy −2.14 eV per formula unit

### LiV3OF11
Space group P-1 (No. 2), 32 atoms in the conventional cell
Cell: a = 5.013 Å, b = 5.287 Å, c = 14.691 Å, α = 80.01 °, β = 89.47 °, γ = 89.35 °
Li ×2 at 0.0440 0.7176 0.2670; neighbours 5 F at 1.84–2.26 Å, 1 O at 2.14 Å
V ×2 at 0.0077 0.2047 0.1600; neighbours 5 F at 1.71–2.01 Å, 1 O at 1.81 Å
V ×1 at 0.5000 0.0000 0.5000; neighbours 6 F at 1.72–1.93 Å
V ×2 at 0.4635 0.3297 0.8405; neighbours 5 F at 1.71–2.01 Å, 1 O at 1.79 Å
V ×1 at 0.0000 0.5000 0.5000; neighbours 6 F at 1.75–1.91 Å
O ×2 at 0.8283 0.4762 0.1912; neighbours 2 V at 1.79 Å, 1 Li at 2.14 Å
F ×2 at 0.6692 0.6173 0.8671; neighbours 2 V at 1.89–1.94 Å
F ×2 at 0.8954 0.9224 0.7230; neighbours 1 V at 1.80 Å, 1 Li at 1.96 Å
F ×2 at 0.6138 0.0702 0.3881; neighbours 1 V at 1.72 Å
F ×2 at 0.9040 0.2393 0.0481; neighbours 1 V at 1.71 Å
F ×2 at 0.4019 0.2344 0.9557; neighbours 1 V at 1.71 Å
F ×2 at 0.8087 0.7841 0.5321; neighbours 2 V at 1.90–1.93 Å
F ×2 at 0.7092 0.9604 0.1948; neighbours 2 V at 1.92–1.99 Å, 1 Li at 2.26 Å
F ×2 at 0.8009 0.1178 0.8602; neighbours 2 V at 2.01 Å, 1 Li at 2.07 Å
F ×2 at 0.3062 0.7100 0.4711; neighbours 2 V at 1.91–1.93 Å
F ×2 at 0.6109 0.4050 0.7246; neighbours 1 V at 1.83 Å, 1 Li at 1.84 Å
F ×2 at 0.8924 0.5853 0.3859; neighbours 1 V at 1.75 Å, 1 Li at 1.92 Å
Volume 191.7 Å³ per formula unit, formation energy −45.74 eV per formula unit